# Crystal structure (computed, ±0.05 eV per atom)

### Sr11C2N10
Space group P4_2/mnm (No. 136), 46 atoms in the conventional cell
Cell: a = 15.311 Å, c = 3.863 Å
Sr ×2 at 0.0000 0.0000 0.5000; neighbours 6 N at 2.70–2.76 Å
Sr ×8 at 0.4787 0.2950 0.5000; neighbours 5 N at 2.45–2.78 Å
Sr ×4 at 0.1699 0.1699 0.5000; neighbours 6 N at 2.58–3.01 Å
Sr ×8 at 0.8815 0.3890 0.5000; neighbours 4 N at 2.53–2.95 Å
C ×4 at 0.8180 0.1820 0.5000; neighbours 2 N at 1.23 Å
N ×4 at 0.5908 0.4092 0.5000; neighbours 6 Sr at 2.45–2.76 Å
N ×8 at 0.9684 0.6900 0.5000; neighbours 6 Sr at 2.53–3.01 Å
N ×4 at 0.7611 0.2389 0.5000; neighbours 1 C at 1.23 Å, 4 Sr at 2.76–2.95 Å
N ×4 at 0.8752 0.1248 0.5000; neighbours 1 C at 1.24 Å, 5 Sr at 2.70–2.78 Å
Volume 452.8 Å³ per formula unit, formation energy -16.82 eV per formula unit
Same arrangement of atoms: Ba11Si2N10